Relaxed crystal structure (calculated, machine-learned potential, ±0.03 eV per atom)

Zn2FeS3
Space group Imm2 (No. 44), 12 atoms in the conventional cell
Cell: a = 3.812 Å, b = 11.463 Å, c = 5.449 Å
Zn ×4 at 0.5000 0.6676 0.5004; neighbours 4 S at 2.34 Å
Fe ×2 at 0.0000 0.5000 0.9993; neighbours 4 S at 2.35 Å
S ×4 at 0.0000 0.6671 0.2519; neighbours 3 Zn at 2.34 Å, 1 Fe at 2.36 Å
S ×2 at 0.5000 0.5000 0.7459; neighbours 2 Zn at 2.34 Å, 2 Fe at 2.35 Å
Volume 119.0 Å³ per formula unit, formation energy -5.06 eV per formula unit

Relaxed crystal structures (±1.2 kcal/mol per atom)

FeZr2S4
Space group Cm (No. 8), 14 atoms in the conventional cell
Cell: a = 13.381 Å, b = 3.660 Å, c = 6.265 Å, β = 117.77 °
Zr ×2 at 0.0000 0.5000 0.5120; neighbours 6 S at 2.51–2.58 Å
Zr ×2 at 0.4931 0.5000 0.9810; neighbours 6 S at 2.58–2.64 Å
Fe ×2 at 0.3170 0.0000 0.6513; neighbours 4 S at 2.23–2.32 Å
S ×2 at 0.1245 0.5000 0.9597; neighbours 3 Zr at 2.51–2.58 Å
S ×2 at 0.1209 0.0000 0.4534; neighbours 1 Fe at 2.32 Å, 3 Zr at 2.58–2.64 Å
S ×2 at 0.3729 0.0000 0.0506; neighbours 1 Fe at 2.25 Å, 3 Zr at 2.58–2.60 Å
S ×2 at 0.3664 0.5000 0.5203; neighbours 2 Fe at 2.23 Å, 3 Zr at 2.58 Å
Volume 135.7 Å³ per formula unit, formation energy -236 kcal/mol

---

Fe3Sb
Space group P6_3/mmc (No. 194), 8 atoms in the conventional cell
Cell: a = 5.455 Å, c = 4.344 Å
Fe ×6 at 0.3077 0.1538 0.7500; neighbours 8 Fe at 2.52–2.94 Å, 4 Sb at 2.73–2.76 Å
Sb ×2 at 0.6667 0.3333 0.2500; neighbours 12 Fe at 2.73–2.76 Å
Volume 56.0 Å³ per formula unit, formation energy 6 kcal/mol

---

FeSb
Space group P6_3/mmc (No. 194), 4 atoms in the conventional cell
Cell: a = 4.003 Å, c = 5.045 Å
Fe ×2 at 0.0000 0.0000 0.0000; neighbours 2 Fe at 2.52 Å, 6 Sb at 2.63 Å
Sb ×2 at 0.6667 0.3333 0.2500; neighbours 6 Fe at 2.63 Å
Volume 35.0 Å³ per formula unit, formation energy 0 kcal/mol

---

FeSb2
Space group Pnnm (No. 58), 6 atoms in the conventional cell
Cell: a = 5.801 Å, b = 6.491 Å, c = 3.138 Å
Fe ×2 at 0.0000 0.5000 0.0000; neighbours 6 Sb at 2.55–2.57 Å, 2 Fe at 3.14 Å
Sb ×4 at 0.1877 0.8559 0.0000; neighbours 3 Fe at 2.55–2.57 Å, 3 Sb at 2.87–3.14 Å
Volume 59.1 Å³ per formula unit, formation energy -5 kcal/mol

---

Fe4Sb3
Space group P-6m2 (No. 187), 7 atoms in the conventional cell
Cell: a = 3.985 Å, c = 10.026 Å
Fe ×2 at 0.3333 0.6667 0.6204; neighbours 2 Fe at 2.41–2.54 Å, 3 Sb at 2.58 Å
Fe ×2 at 0.3333 0.6667 0.1267; neighbours 2 Fe at 2.54 Å, 6 Sb at 2.63–2.67 Å
Sb ×1 at 0.0000 0.0000 0.0000; neighbours 6 Fe at 2.63 Å
Sb ×2 at 0.6667 0.3333 0.7374; neighbours 6 Fe at 2.58–2.67 Å
Volume 137.9 Å³ per formula unit, formation energy 72 kcal/mol

---

Sc6FeSb2
Space group P-62m (No. 189), 9 atoms in the conventional cell
Cell: a = 7.589 Å, c = 3.912 Å
Sc ×3 at 0.6088 0.0000 0.5000; neighbours 1 Fe at 2.97 Å, 4 Sb at 3.05 Å, 12 Sc at 3.24–4.06 Å
Sc ×3 at 0.2352 0.0000 0.0000; neighbours 2 Fe at 2.65 Å, 2 Sb at 2.97 Å, 10 Sc at 3.09–3.91 Å
Fe ×1 at 0.0000 0.0000 0.5000; neighbours 9 Sc at 2.65–2.97 Å
Sb ×2 at 0.3333 0.6667 0.0000; neighbours 9 Sc at 2.97–3.05 Å
Volume 195.1 Å³ per formula unit, formation energy -132 kcal/mol

---

FeSbSe
Space group P2_1/c (No. 14), 12 atoms in the conventional cell
Cell: a = 6.191 Å, b = 6.088 Å, c = 6.203 Å, β = 113.22 °
Fe ×4 at 0.2900 0.9913 0.2985; neighbours 3 Se at 2.33–2.37 Å, 3 Sb at 2.55–2.59 Å
Sb ×4 at 0.1437 0.3623 0.3744; neighbours 3 Fe at 2.55–2.59 Å, 1 Se at 2.70 Å
Se ×4 at 0.3524 0.6384 0.1741; neighbours 3 Fe at 2.33–2.37 Å, 1 Sb at 2.70 Å
Volume 53.7 Å³ per formula unit, formation energy -23 kcal/mol

---

SmFeSb2
Space group P4/nmm (No. 129), 8 atoms in the conventional cell, origin choice 2
Cell: a = 4.202 Å, c = 10.372 Å
Sm ×2 at 0.2500 0.2500 0.7616; neighbours 8 Sb at 3.15–3.24 Å, 4 Fe at 3.43 Å, 4 Sm at 4.20 Å
Fe ×2 at 0.7500 0.2500 0.5000; neighbours 4 Sb at 2.68 Å, 4 Fe at 2.97 Å, 4 Sm at 3.43 Å
Sb ×2 at 0.7500 0.2500 0.0000; neighbours 4 Sb at 2.97 Å, 4 Sm at 3.24 Å
Sb ×2 at 0.2500 0.2500 0.3395; neighbours 4 Fe at 2.68 Å, 4 Sm at 3.15 Å
Volume 91.6 Å³ per formula unit, formation energy -63 kcal/mol